# Crystal structures (calculated, ±0.03 eV/atom)

### Cs2GeO3
Space group P2_1/c (No. 14), 72 atoms in the conventional cell
Cell: a = 6.929 Å, b = 13.945 Å, c = 17.329 Å, β = 107.88 °
Cs ×4 at 0.2220 0.0884 0.9696
Cs ×4 at 0.1561 0.4912 0.2203
Cs ×4 at 0.6236 0.6955 0.3055
Cs ×4 at 0.3827 0.8834 0.1377
Cs ×4 at 0.4943 0.6153 0.0846
Cs ×4 at 0.0645 0.3518 0.0061
Ge ×4 at 0.0401 0.7525 0.7180
Ge ×4 at 0.2289 0.6545 0.3986
Ge ×4 at 0.3330 0.8769 0.3662
O ×4 at 0.2189 0.5467 0.9174
O ×4 at 0.1016 0.8614 0.9685
O ×4 at 0.7907 0.7740 0.1666
O ×4 at 0.3944 0.5650 0.3908
O ×4 at 0.0398 0.6719 0.3020
O ×4 at 0.4368 0.4110 0.1434
O ×4 at 0.1653 0.8553 0.2655
O ×4 at 0.6236 0.2367 0.5813
O ×4 at 0.8112 0.1978 0.3353
Volume 132.8 Å³ per formula unit, formation energy -2.027 eV/atom

---

### Cs4GeO4
Space group P2_1/c (No. 14), 36 atoms in the conventional cell
Cell: a = 11.552 Å, b = 6.980 Å, c = 11.218 Å, β = 112.11 °
Cs ×4 at 0.4288 0.4181 0.7879
Cs ×4 at 0.3498 0.8760 0.9273
Cs ×4 at 0.1242 0.6754 0.6042
Cs ×4 at 0.0873 0.1754 0.7185
Ge ×4 at 0.2618 0.1221 0.5149
O ×4 at 0.4046 0.2190 0.5188
O ×4 at 0.2924 0.9907 0.6595
O ×4 at 0.1898 0.5272 0.8778
O ×4 at 0.1595 0.1829 0.0070
Volume 209.5 Å³ per formula unit, formation energy -1.876 eV/atom

---

### Cs3Ge2Sb3O13
Space group P6_3/mmc (No. 194), 42 atoms in the conventional cell
Cell: a = 7.268 Å, c = 16.627 Å
Cs ×4 at 0.0000 0.0000 0.3880
Cs ×2 at 0.3333 0.6667 0.2500
Ge ×4 at 0.6667 0.3333 0.3531
Sb ×6 at 0.5000 0.0000 0.5000
O ×12 at 0.5336 0.0671 0.3821
O ×2 at 0.6667 0.3333 0.2500
O ×12 at 0.7978 0.5956 0.5204
Volume 380.3 Å³ per formula unit, formation energy -1.921 eV/atom

---

### Cs12Sn8GeO4
Space group P2_1/c (No. 14), 100 atoms in the conventional cell
Cell: a = 13.504 Å, b = 24.137 Å, c = 13.284 Å, β = 118.13 °
Cs ×4 at 0.0775 0.3886 0.5632
Cs ×4 at 0.0581 0.1505 0.7617
Cs ×4 at 0.1286 0.8866 0.6334
Cs ×4 at 0.1415 0.3021 0.8698
Cs ×4 at 0.1632 0.0672 0.5913
Cs ×4 at 0.1815 0.7317 0.7982
Cs ×4 at 0.2274 0.8361 0.0324
Cs ×4 at 0.2610 0.2501 0.6779
Cs ×4 at 0.5028 0.4811 0.7811
Cs ×4 at 0.5193 0.1266 0.6002
Cs ×4 at 0.6106 0.3088 0.8385
Cs ×4 at 0.7339 0.5020 0.5405
Sn ×4 at 0.0423 0.4946 0.7854
Sn ×4 at 0.1869 0.9561 0.2008
Sn ×4 at 0.2727 0.4537 0.8680
Sn ×4 at 0.7649 0.0642 0.5641
Sn ×4 at 0.4337 0.1237 0.8493
Sn ×4 at 0.5042 0.2232 1.0000
Sn ×4 at 0.3507 0.1467 0.0171
Sn ×4 at 0.5803 0.1112 0.0903
Ge ×4 at 0.0221 0.7401 0.9931
O ×4 at 0.0026 0.2731 0.6360
O ×4 at 0.0217 0.2162 0.9284
O ×4 at 0.0581 0.1778 0.5382
O ×4 at 0.1672 0.7738 0.5783
Volume 954.5 Å³ per formula unit, formation energy -0.923 eV/atom

# Crystal structures (±4 kJ/mol per atom)

Cs2SnGe3O9
Space group P6_3/m (No. 176), 30 atoms in the conventional cell
Cell: a = 7.252 Å, c = 10.444 Å
Cs ×4 at 0.6667 0.3333 0.5594; neighbours 12 O at 3.03–3.63 Å
Sn ×2 at 0.0000 0.0000 0.5000; neighbours 6 O at 2.03 Å
Ge ×6 at 0.2348 0.8612 0.7500; neighbours 4 O at 1.72–1.79 Å
O ×6 at 0.0754 0.5820 0.7500; neighbours 2 Ge at 1.76–1.79 Å, 4 Cs at 3.26–3.63 Å
O ×12 at 0.2174 0.9718 0.6086; neighbours 1 Ge at 1.72 Å, 1 Sn at 2.03 Å, 2 Cs at 3.03–3.25 Å
Volume 237.8 Å³ per formula unit, formation energy -3027 kJ/mol

Cs2GeTe3O12
Space group R-3m (No. 166), 54 atoms in the conventional cell
Cell: a = 7.137 Å, c = 16.905 Å
Cs ×6 at 0.6667 0.3333 0.7047; neighbours 18 O at 3.03–3.64 Å
Ge ×3 at 0.0000 0.0000 0.0000; neighbours 6 O at 1.88 Å
Te ×9 at 0.6667 0.8333 0.8333; neighbours 6 O at 1.86–1.93 Å
O ×18 at 0.0729 0.5365 0.8602; neighbours 2 Te at 1.93 Å, 3 Cs at 3.04–3.64 Å
O ×18 at 0.2558 0.1279 0.0601; neighbours 1 Te at 1.86 Å, 1 Ge at 1.88 Å, 3 Cs at 3.03–3.62 Å
Volume 248.6 Å³ per formula unit, formation energy -2652 kJ/mol

Cs3U2Ge2O11
Space group P2_1/c (No. 14), 72 atoms in the conventional cell
Cell: a = 7.085 Å, b = 12.524 Å, c = 15.754 Å, β = 104.99 °
Cs ×4 at 0.5057 0.3258 0.9234; neighbours 11 O at 2.96–4.02 Å
Cs ×4 at 0.0115 0.6543 0.5908; neighbours 8 O at 2.89–4.02 Å
Cs ×4 at 0.0556 0.1500 0.1673; neighbours 10 O at 2.88–4.04 Å
U ×4 at 0.3481 0.4444 0.2411; neighbours 6 O at 1.99–2.24 Å
U ×2 at 0.5000 0.0000 0.0000; neighbours 6 O at 1.85–2.26 Å
U ×2 at 0.0000 0.0000 0.5000; neighbours 6 O at 1.84–2.26 Å
Ge ×4 at 0.8014 0.0772 0.6740; neighbours 4 O at 1.73–1.77 Å
Ge ×4 at 0.4514 0.7080 0.3390; neighbours 4 O at 1.74–1.77 Å
O ×4 at 0.2688 0.0235 0.6129; neighbours 2 U at 1.99–2.26 Å, 1 Cs at 3.08 Å
O ×4 at 0.2448 0.5477 0.4797; neighbours 1 U at 1.85 Å, 4 Cs at 3.00–4.02 Å
O ×4 at 0.9600 0.3549 0.9958; neighbours 1 U at 1.84 Å, 3 Cs at 2.89–3.66 Å
O ×4 at 0.4073 0.2243 0.7188; neighbours 1 Ge at 1.74 Å, 1 U at 2.20 Å, 2 Cs at 2.88–3.37 Å
O ×4 at 0.3385 0.5301 0.7575; neighbours 1 Ge at 1.75 Å, 1 U at 2.24 Å, 3 Cs at 3.11–3.63 Å
O ×4 at 0.4114 0.3549 0.5664; neighbours 1 Ge at 1.74 Å, 1 U at 2.26 Å, 3 Cs at 3.31–3.38 Å
O ×4 at 0.8073 0.9863 0.5919; neighbours 1 Ge at 1.73 Å, 1 U at 2.24 Å, 3 Cs at 2.96–4.04 Å
O ×4 at 0.2965 0.7999 0.3738; neighbours 2 Ge at 1.77 Å, 2 Cs at 3.05–3.16 Å
O ×4 at 0.9594 0.6008 0.7634; neighbours 1 Ge at 1.75 Å, 1 U at 2.23 Å, 3 Cs at 2.92–3.63 Å
O ×4 at 0.5818 0.9127 0.1276; neighbours 2 U at 2.04–2.23 Å, 3 Cs at 3.11–4.02 Å
O ×4 at 0.6921 0.3851 0.7316; neighbours 1 Ge at 1.74 Å, 1 U at 2.21 Å, 2 Cs at 3.03–3.67 Å
Volume 337.6 Å³ per formula unit, formation energy -4715 kJ/mol